## Li2CuSiO4 polymorphs (calculated, ±5 kJ/mol)

a) Pnma, 81.2 Å³ per formula unit, relative energy 0.0 kJ/mol
   Li: 4 O at 1.89–2.03 Å
   Cu: 4 O at 1.91–1.99 Å
   Si: 4 O at 1.63 Å
   O: 1 Si at 1.64 Å, 1 Cu at 1.91 Å, 2 Li at 1.94–2.03 Å
   O: 1 Si at 1.63 Å, 2 Li at 1.93 Å, 1 Cu at 1.99 Å
   O: 1 Si at 1.63 Å, 2 Li at 1.89 Å, 1 Cu at 1.99 Å

b) P2_1/c, 81.7 Å³ per formula unit, relative energy 8.0 kJ/mol
   Li: 4 O at 1.93–2.03 Å
   Li: 4 O at 1.91–2.00 Å
   Cu: 4 O at 1.91–1.99 Å
   Si: 4 O at 1.62–1.64 Å
   O: 1 Si at 1.64 Å, 2 Li at 1.93–1.97 Å, 1 Cu at 1.96 Å
   O: 1 Si at 1.64 Å, 2 Li at 1.91–2.03 Å, 1 Cu at 1.92 Å
   O: 1 Si at 1.63 Å, 1 Cu at 1.91 Å, 2 Li at 1.99 Å
   O: 1 Si at 1.62 Å, 2 Li at 1.92 Å, 1 Cu at 1.99 Å

c) P3_121, 79.7 Å³ per formula unit, relative energy 10.7 kJ/mol
   Li: 4 O at 1.92–2.01 Å
   Cu: 4 O at 1.93–1.96 Å
   Si: 4 O at 1.63 Å
   O: 1 Si at 1.63 Å, 1 Cu at 1.93 Å, 2 Li at 1.95–2.01 Å
   O: 1 Si at 1.63 Å, 2 Li at 1.92–1.96 Å, 1 Cu at 1.96 Å

d) Pna2_1, 79.5 Å³ per formula unit, relative energy 8.2 kJ/mol
   Li: 4 O at 1.90–1.99 Å
   Li: 4 O at 1.90–2.01 Å
   Cu: 4 O at 1.90–2.05 Å
   Si: 4 O at 1.62–1.64 Å
   O: 1 Si at 1.62 Å, 2 Li at 1.90 Å, 1 Cu at 1.94 Å
   O: 1 Si at 1.64 Å, 1 Cu at 1.92 Å, 2 Li at 1.96–1.99 Å
   O: 1 Si at 1.64 Å, 1 Cu at 1.90 Å, 2 Li at 1.97–2.01 Å
   O: 1 Si at 1.64 Å, 2 Li at 1.94–1.97 Å, 1 Cu at 2.05 Å

## Li2Fe2C3O9 polymorphs (±2 kcal/mol)

A) P1, 152.1 Å³ per formula unit, energy above the lowest 0.0 kcal/mol; a = 4.574 Å, b = 5.962 Å, c = 6.150 Å, α = 114.7 °, β = 91.5 °, γ = 92.5 °
   Li: 5 O at 1.95–2.34 Å
   Fe: 6 to 7 O at 2.05–2.45 Å
   C: 3 O at 1.26–1.32 Å
   O: 1 C at 1.26–1.32 Å, 0 to 2 Li at 1.95–2.34 Å, 1 to 2 Fe at 2.05–2.45 Å

B) P1, 162.8 Å³ per formula unit, energy above the lowest 3.9 kcal/mol; a = 7.390 Å, b = 7.404 Å, c = 7.411 Å, α = 108.2 °, β = 108.4 °, γ = 108.2 °
   Li: 3 to 4 O at 1.95–2.22 Å
   Fe: 6 O at 2.06–2.20 Å
   C: 3 O at 1.27–1.31 Å
   O: 1 C at 1.27–1.31 Å, 0 to 2 Li at 1.95–2.22 Å, 1 to 2 Fe at 2.06–2.20 Å

C) Cm, 165.4 Å³ per formula unit, energy above the lowest 18.4 kcal/mol; a = 7.046 Å, b = 9.577 Å, c = 4.923 Å, β = 95.4 °
   Li: 5 O at 1.91–2.19 Å
   Fe: 6 to 7 O at 2.09–2.26 Å
   C: 3 O at 1.25–1.30 Å
   O: 1 C at 1.25–1.30 Å, 1 to 2 Fe at 2.09–2.26 Å, 1 to 2 Li at 1.91–2.19 Å

## Li2Fe2H3P4O16 polymorphs (±17 kJ/mol)

a) P1, 272.6 Å³ per formula unit, relative energy 4.5 kJ/mol
   Li: 4 to 5 O at 1.89–2.48 Å
   Fe: 6 O at 1.83–2.06 Å
   P: 4 O at 1.50–1.59 Å
   H: 1 O at 0.98–1.01 Å
   O: 1 P at 1.50–1.59 Å, 0 to 1 Fe at 1.83–2.06 Å, 0 to 2 Li at 1.89–2.48 Å, 0 to 1 H at 0.98–1.01 Å
b) P1, 273.9 Å³ per formula unit, relative energy 0.0 kJ/mol
   Li: 5 O at 1.90–2.42 Å
   Fe: 6 O at 1.84–2.05 Å
   P: 4 O at 1.49–1.59 Å
   H: 1 O at 0.98–1.00 Å
   O: 1 P at 1.49–1.59 Å, 0 to 1 Fe at 1.84–2.05 Å, 0 to 2 Li at 1.90–2.42 Å, 0 to 1 H at 0.98–1.00 Å
c) P1, 272.1 Å³ per formula unit, relative energy 13.0 kJ/mol
   Li: 4 O at 1.88–2.06 Å
   Fe: 6 O at 1.82–2.05 Å
   P: 4 O at 1.50–1.59 Å
   H: 1 O at 0.98–1.01 Å
   O: 1 P at 1.50–1.59 Å, 0 to 1 Fe at 1.82–2.05 Å, 0 to 1 Li at 1.88–2.06 Å, 0 to 1 H at 0.98–1.01 Å

## Li2Fe2S3O12 polymorphs (±12 kJ/mol)

a) Pbca, 221.1 Å³ per formula unit, energy above the lowest 0.0 kJ/mol; a = 8.589 Å, b = 8.653 Å, c = 23.795 Å
   Li: 4 O at 1.92–2.01 Å
   Fe: 6 O at 2.04–2.22 Å
   S: 4 O at 1.45–1.51 Å
   O: 1 S at 1.45–1.51 Å, 0 to 2 Li at 1.92–2.01 Å, 0 to 2 Fe at 2.04–2.22 Å

b) C2/c, 217.4 Å³ per formula unit, energy above the lowest 10.4 kJ/mol; a = 13.063 Å, b = 8.612 Å, c = 8.640 Å, β = 116.5 °
   Li: 5 O at 1.94–2.43 Å
   Fe: 6 O at 2.05–2.20 Å
   S: 4 O at 1.44–1.51 Å
   O: 1 S at 1.44–1.51 Å, 0 to 2 Fe at 2.05–2.20 Å, 0 to 2 Li at 1.94–2.43 Å

c) Pbcn, 229.9 Å³ per formula unit, energy above the lowest 6.7 kJ/mol; a = 12.266 Å, b = 8.594 Å, c = 8.724 Å
   Li: 4 O at 1.90–1.94 Å
   Fe: 6 O at 2.03–2.19 Å
   S: 4 O at 1.45–1.48 Å
   O: 1 S at 1.45–1.48 Å, 1 Fe at 2.03–2.19 Å, 0 to 1 Li at 1.90–1.94 Å